Relaxed crystal structure (calculated, ±0.7 kcal/mol per atom)

Cs2SiS3
Space group C2/m (No. 12), 24 atoms in the conventional cell
Cell: a = 13.577 Å, b = 7.072 Å, c = 9.824 Å, β = 125.40 °
Cs ×4; neighbours 7 S at 3.42–3.58 Å
Cs ×4; neighbours 9 S at 3.47–4.39 Å
Si ×4; neighbours 4 S at 2.07–2.20 Å
S ×4; neighbours 2 Si at 2.20 Å, 6 Cs at 3.58–4.39 Å
S ×4; neighbours 1 Si at 2.07 Å, 5 Cs at 3.47–3.64 Å
S ×4; neighbours 1 Si at 2.07 Å, 5 Cs at 3.42–3.57 Å
Volume 192.2 Å³ per formula unit, formation energy -190 kcal/mol


Relaxed crystal structures (±1.5 kcal/mol per atom)

### HoNp
Space group P-6m2 (No. 187), 2 atoms in the conventional cell
Cell: a = 3.373 Å, c = 5.609 Å
Ho ×1; neighbours 6 Ho at 3.37 Å, 6 Np at 3.41 Å
Np ×1; neighbours 6 Np at 3.37 Å, 6 Ho at 3.41 Å
Volume 55.3 Å³ per formula unit, formation energy 11 kcal/mol

### Na6ZnSn3Si4S2O24
Space group P1 (No. 1), 120 atoms in the conventional cell
Cell: a = 8.850 Å, b = 8.860 Å, c = 22.136 Å, α = 89.85 °, β = 89.30 °, γ = 60.17 °
Na: neighbours 5 to 8 O at 2.23–3.04 Å
Zn: neighbours 4 to 6 O at 1.92–2.32 Å
Si: neighbours 4 O at 1.57–1.66 Å
Sn: neighbours 6 O at 1.92–2.41 Å
S: neighbours 4 O at 1.43–1.51 Å
O: neighbours 0 to 1 S at 1.43–1.51 Å, 0 to 1 Zn at 1.92–2.32 Å, 0 to 3 Na at 2.23–3.04 Å, 0 to 1 Si at 1.57–1.66 Å, 0 to 1 Sn at 1.92–2.41 Å
Volume 501.9 Å³ per formula unit, formation energy -2098 kcal/mol

### Ag2H21N7Cl2O8
Space group P1 (No. 1), 40 atoms in the conventional cell
Cell: a = 6.443 Å, b = 8.285 Å, c = 8.824 Å, α = 71.75 °, β = 78.23 °, γ = 86.16 °
Ag ×1; neighbours 2 N at 2.08–2.10 Å, 1 Cl at 3.17 Å
Ag ×1; neighbours 2 N at 2.13–2.15 Å, 1 Cl at 2.87 Å
H ×1; neighbours 1 N at 1.03 Å
H ×1; neighbours 1 N at 1.02 Å
H ×1; neighbours 1 N at 1.02 Å
H ×1; neighbours 1 N at 1.02 Å
H ×1; neighbours 1 O at 1.02 Å
H ×1; neighbours 1 N at 1.02 Å
H ×1; neighbours 1 N at 1.02 Å
H ×1; neighbours 1 N at 1.02 Å
H ×1; neighbours 1 N at 1.01 Å
H ×1; neighbours 1 N at 1.02 Å
H ×1; neighbours 1 N at 1.02 Å
H ×1; neighbours 1 N at 1.01 Å
H ×1; neighbours 1 N at 1.02 Å
H ×1; neighbours 1 N at 1.02 Å
H ×1
H ×1; neighbours 1 O at 1.02 Å
H ×1; neighbours 1 N at 1.02 Å
H ×1; neighbours 1 N at 1.02 Å
H ×1; neighbours 1 N at 1.02 Å
H ×1; neighbours 1 N at 1.02 Å
H ×1
N ×1; neighbours 2 H at 1.02 Å, 1 O at 1.45 Å
N ×1; neighbours 1 H at 1.02 Å, 1 Cl at 1.58 Å, 1 Ag at 2.08 Å
N ×1; neighbours 3 H at 1.01 Å
N ×1; neighbours 3 H at 1.02 Å, 1 Ag at 2.10 Å
N ×1; neighbours 2 H at 1.02 Å, 1 O at 1.38 Å
N ×1; neighbours 3 H at 1.01 Å, 1 Ag at 2.13 Å
N ×1; neighbours 3 H at 1.02 Å, 1 Ag at 2.15 Å
Cl ×1; neighbours 1 Ag at 2.87 Å
Cl ×1; neighbours 2 O at 1.48 Å, 1 N at 1.58 Å, 1 Ag at 3.17 Å
O ×1; neighbours 1 H at 1.02 Å, 1 O at 1.48 Å
O ×1; neighbours 1 Cl at 1.48 Å
O ×1; neighbours 1 Cl at 1.49 Å
O ×1; neighbours 1 H at 1.02 Å, 1 O at 1.32 Å
O ×1; neighbours 1 O at 1.32 Å
O ×1; neighbours 1 N at 1.38 Å, 1 O at 1.48 Å
O ×1; neighbours 1 O at 1.29 Å, 1 N at 1.45 Å
O ×1; neighbours 1 O at 1.29 Å
Volume 437.9 Å³ per formula unit, formation energy -129 kcal/mol